# Crystal structures of SmTaO4 (computed, from a machine-learned potential, ±4 kJ/mol)

A) P2_1/c, 76.2 Å³ per formula unit, energy above the lowest 10.6 kJ/mol; a = 7.523 Å, b = 5.388 Å, c = 7.619 Å, β = 99.1 °
   Sm (0.648, 0.276, 0.395): 8 O at 2.28–2.77 Å
   Ta (0.835, 0.770, 0.189): 6 O at 1.91–2.05 Å
   O (0.937, 0.094, 0.306): 2 Ta at 1.95–2.05 Å, 1 Sm at 2.57 Å
   O (0.833, 0.640, 0.440): 2 Ta at 1.96–2.04 Å, 1 Sm at 2.40 Å
   O (0.668, 0.507, 0.127): 1 Ta at 1.91 Å, 3 Sm at 2.32–2.77 Å
   O (0.615, 0.990, 0.168): 1 Ta at 2.02 Å, 3 Sm at 2.28–2.48 Å

B) P2/c, 76.0 Å³ per formula unit, energy above the lowest 0.0 kJ/mol; a = 5.176 Å, b = 5.513 Å, c = 5.366 Å, β = 96.8 °
   Sm (0.500, 0.235, 0.250): 8 O at 2.33–2.54 Å
   Ta (0.000, 0.310, 0.750): 6 O at 1.87–2.20 Å
   O (0.228, 0.438, 0.508): 2 Ta at 1.99–2.20 Å, 2 Sm at 2.37–2.54 Å
   O (0.754, 0.912, 0.106): 1 Ta at 1.87 Å, 2 Sm at 2.33–2.40 Å

C) Cmc2_1, 78.0 Å³ per formula unit, energy above the lowest 35.2 kJ/mol; a = 3.879 Å, b = 14.669 Å, c = 5.486 Å
   Sm (0.500, 0.679, 0.135): 9 O at 2.29–2.96 Å
   Ta (0.500, 0.915, 0.189): 6 O at 1.89–2.08 Å
   O (0.500, 0.592, 0.736): 2 Ta at 1.96 Å, 1 Sm at 2.53 Å
   O (0.500, 0.798, 0.403): 1 Ta at 2.07 Å, 3 Sm at 2.29–2.34 Å
   O (0.500, 0.836, 0.914): 1 Ta at 1.90 Å, 3 Sm at 2.48–2.60 Å
   O (0.500, 0.969, 0.539): 2 Ta at 1.89–2.08 Å, 2 Sm at 2.96 Å

D) C2/c, 76.0 Å³ per formula unit, energy above the lowest 3.4 kJ/mol; a = 7.043 Å, b = 11.078 Å, c = 5.076 Å, β = 129.9 °
   Sm (0.000, 0.368, 0.250): 8 O at 2.34–2.50 Å
   Ta (0.500, 0.401, 0.250): 6 O at 1.86–2.31 Å
   O (0.263, 0.469, 0.791): 2 Ta at 1.95–2.31 Å, 2 Sm at 2.39–2.50 Å
   O (0.653, 0.292, 0.161): 1 Ta at 1.86 Å, 2 Sm at 2.34–2.40 Å